## Relaxed crystal structure (computed, ±0.7 kcal/mol per atom)

### BaNdFe4O12
Space group P4/mmm (No. 123), 18 atoms in the conventional cell
Cell: a = 5.331 Å, c = 7.493 Å
Ba ×1 at 0.5000 0.5000 0.0000; neighbours 12 O at 2.67–2.77 Å
Nd ×1 at 0.0000 0.0000 0.5000; neighbours 12 O at 2.54–2.67 Å
Fe ×4 at 0.0000 0.5000 0.7504; neighbours 6 O at 1.87–1.89 Å
O ×8 at 0.2420 0.2420 0.2639; neighbours 2 Fe at 1.89 Å, 1 Nd at 2.54 Å, 1 Ba at 2.77 Å
O ×2 at 0.0000 0.5000 0.5000; neighbours 2 Fe at 1.88 Å, 2 Nd at 2.67 Å
O ×2 at 0.0000 0.5000 0.0000; neighbours 2 Fe at 1.87 Å, 2 Ba at 2.67 Å
Volume 212.9 Å³ per formula unit, formation energy -654 kcal/mol
Same arrangement of atoms: SrNi4SmO12, KLaFe4O12, SrSmFe4O12, BaNdTi4O12